Crystal structures (computed, from a machine-learned potential, ±5 kJ/mol per atom)

### V3SbP6O24
Space group P1 (No. 1), 34 atoms in the conventional cell
Cell: a = 8.252 Å, b = 8.258 Å, c = 8.584 Å, α = 61.59 °, β = 61.88 °, γ = 60.22 °
V ×1 at 0.8604 0.8517 0.4336; neighbours 6 O at 1.84–1.95 Å
V ×1 at 0.6310 0.6422 0.0814; neighbours 6 O at 1.79–1.90 Å
V ×1 at 0.3628 0.3599 0.9162; neighbours 6 O at 1.81–1.94 Å
Sb ×1 at 0.1437 0.1443 0.5671; neighbours 6 O at 1.94–1.96 Å
P ×1 at 0.5330 0.2525 0.2460; neighbours 4 O at 1.50–1.55 Å
P ×1 at 0.2516 0.9653 0.2485; neighbours 4 O at 1.49–1.55 Å
P ×1 at 0.9640 0.5307 0.2482; neighbours 4 O at 1.49–1.55 Å
P ×1 at 0.0313 0.4739 0.7496; neighbours 4 O at 1.51–1.55 Å
P ×1 at 0.7477 0.0347 0.7504; neighbours 4 O at 1.51–1.55 Å
P ×1 at 0.4699 0.7470 0.7468; neighbours 4 O at 1.50–1.56 Å
O ×1 at 0.4966 0.6948 0.9347; neighbours 1 P at 1.55 Å, 1 V at 1.82 Å
O ×1 at 0.8672 0.5098 0.9248; neighbours 1 P at 1.51 Å, 1 V at 1.90 Å
O ×1 at 0.6792 0.0487 0.2906; neighbours 1 P at 1.50 Å, 1 V at 1.95 Å
O ×1 at 0.6891 0.8751 0.9280; neighbours 1 P at 1.52 Å, 1 V at 1.89 Å
O ×1 at 0.6036 0.4040 0.2272; neighbours 1 P at 1.54 Å, 1 V at 1.82 Å
O ×1 at 0.3329 0.2803 0.4021; neighbours 1 P at 1.55 Å, 1 Sb at 1.96 Å
O ×1 at 0.0528 0.9768 0.2745; neighbours 1 P at 1.51 Å, 1 V at 1.92 Å
O ×1 at 0.4066 0.7613 0.2314; neighbours 1 P at 1.55 Å, 1 V at 1.79 Å
O ×1 at 0.7645 0.6036 0.2241; neighbours 1 P at 1.53 Å, 1 V at 1.83 Å
O ×1 at 0.0312 0.6575 0.5829; neighbours 1 P at 1.51 Å, 1 V at 1.92 Å
O ×1 at 0.0133 0.3140 0.7191; neighbours 1 P at 1.55 Å, 1 Sb at 1.94 Å
O ×1 at 0.7551 0.0075 0.5822; neighbours 1 P at 1.53 Å, 1 V at 1.86 Å
O ×1 at 0.2656 0.9692 0.4203; neighbours 1 P at 1.55 Å, 1 Sb at 1.95 Å
O ×1 at 0.9656 0.6852 0.2982; neighbours 1 P at 1.53 Å, 1 V at 1.84 Å
O ×1 at 0.9719 0.3365 0.4128; neighbours 1 P at 1.55 Å, 1 Sb at 1.95 Å
O ×1 at 0.2299 0.3890 0.7816; neighbours 1 P at 1.53 Å, 1 V at 1.81 Å
O ×1 at 0.6063 0.2384 0.7571; neighbours 1 P at 1.51 Å, 1 V at 1.90 Å
O ×1 at 0.9546 0.0110 0.7310; neighbours 1 P at 1.55 Å, 1 Sb at 1.95 Å
O ×1 at 0.6651 0.7322 0.5975; neighbours 1 P at 1.50 Å, 1 V at 1.92 Å
O ×1 at 0.3889 0.6109 0.7631; neighbours 1 P at 1.50 Å, 1 V at 1.91 Å
O ×1 at 0.3162 0.1184 0.0758; neighbours 1 P at 1.49 Å, 1 V at 1.92 Å
O ×1 at 0.3196 0.9610 0.7163; neighbours 1 P at 1.56 Å, 1 Sb at 1.94 Å
O ×1 at 0.1271 0.5022 0.0740; neighbours 1 P at 1.49 Å, 1 V at 1.94 Å
O ×1 at 0.5016 0.3105 0.0630; neighbours 1 P at 1.52 Å, 1 V at 1.86 Å
Volume 424.9 Å³ per formula unit, formation energy -7667 kJ/mol

### Ag2MoI4O14
Space group C2/c (No. 15), 84 atoms in the conventional cell
Cell: a = 12.530 Å, b = 5.660 Å, c = 17.439 Å, β = 99.77 °
Ag ×8 at 0.3246 0.9971 0.0401; neighbours 6 O at 2.41–2.61 Å
Mo ×4 at 0.5000 0.0725 0.2500; neighbours 6 O at 1.72–2.20 Å
I ×8 at 0.0419 0.9080 0.0887; neighbours 5 O at 1.81–2.46 Å, 1 I at 3.26 Å
I ×8 at 0.2860 0.4988 0.1746; neighbours 3 O at 1.79–1.84 Å
O ×8 at 0.1607 0.7512 0.0701; neighbours 1 I at 1.81 Å, 2 Ag at 2.41–2.61 Å
O ×8 at 0.4851 0.1463 0.1394; neighbours 1 I at 1.92 Å, 1 Mo at 1.95 Å, 1 Ag at 2.56 Å
O ×8 at 0.4489 0.3084 0.0012; neighbours 2 I at 1.84–2.26 Å, 1 Ag at 2.52 Å
O ×8 at 0.3731 0.6009 0.1089; neighbours 2 I at 1.81–2.46 Å, 1 Ag at 2.57 Å
O ×8 at 0.3871 0.3692 0.2523; neighbours 1 I at 1.84 Å, 1 Mo at 2.20 Å
O ×8 at 0.2321 0.2352 0.1257; neighbours 1 I at 1.79 Å, 1 Ag at 2.45 Å
O ×8 at 0.1095 0.3870 0.2566; neighbours 1 Mo at 1.72 Å
Volume 304.7 Å³ per formula unit, formation energy -1301 kJ/mol

### Nd4Co
Space group P-1 (No. 2), 10 atoms in the conventional cell
Cell: a = 6.529 Å, b = 7.138 Å, c = 7.147 Å, α = 65.18 °, β = 71.44 °, γ = 82.38 °
Nd ×2 at 0.7562 0.6402 0.0196; neighbours 2 Co at 2.71–2.99 Å, 13 Nd at 3.46–4.36 Å
Nd ×2 at 0.1885 0.8227 0.4292; neighbours 2 Co at 2.93–2.96 Å, 13 Nd at 3.44–4.36 Å
Nd ×2 at 0.3316 0.3370 0.4426; neighbours 2 Co at 2.75 Å, 14 Nd at 3.41–4.87 Å
Nd ×2 at 0.2543 0.8954 0.9014; neighbours 2 Co at 2.76–3.80 Å, 14 Nd at 3.41–4.81 Å
Co ×2 at 0.0197 0.5810 0.2651; neighbours 8 Nd at 2.71–3.80 Å, 1 Co at 2.99 Å
Volume 143.3 Å³ per formula unit, formation energy -11 kJ/mol


Crystal structures (±1.2 kcal/mol per atom)

### TbFeC2
Space group Amm2 (No. 38), 8 atoms in the conventional cell
Cell: a = 3.573 Å, b = 4.545 Å, c = 6.010 Å
Tb ×2 at 0.0000 0.5000 0.4952
Fe ×2 at 0.5000 0.5000 0.8894
C ×4 at 0.5000 0.3460 0.2003
Volume 48.8 Å³ per formula unit, formation energy -26 kcal/mol

---

### Mg6GaBi
Space group Amm2 (No. 38), 16 atoms in the conventional cell
Cell: a = 5.237 Å, b = 6.172 Å, c = 11.190 Å
Mg ×4 at 0.5000 0.2478 0.0859
Mg ×2 at 0.5000 0.0000 0.3323
Mg ×4 at 0.0000 0.7448 0.4072
Mg ×2 at 0.0000 0.0000 0.1658
Ga ×2 at 0.5000 0.5000 0.3607
Bi ×2 at 0.0000 0.5000 0.1542
Volume 180.8 Å³ per formula unit, formation energy -10 kcal/mol

---

### LiVS2O8
Space group P1 (No. 1), 36 atoms in the conventional cell
Cell: a = 8.225 Å, b = 8.242 Å, c = 8.811 Å, α = 117.13 °, β = 90.69 °, γ = 119.84 °
Li ×1 at 0.1601 0.3380 0.4674
Li ×1 at 0.7863 0.9565 0.3609
Li ×1 at 0.3998 0.1876 0.3650
V ×1 at 0.3476 0.7084 0.0577
V ×1 at 0.6468 0.2837 0.9278
V ×1 at 0.8518 0.7009 0.5554
S ×1 at 0.4715 0.5085 0.2480
S ×1 at 0.7444 0.2128 0.2535
S ×1 at 0.0371 0.7774 0.2511
S ×1 at 0.9547 0.1998 0.7447
S ×1 at 0.2531 0.7939 0.7539
S ×1 at 0.5399 0.4986 0.7467
O ×1 at 0.5036 0.6206 0.9087
O ×1 at 0.1099 0.4066 0.9060
O ×1 at 0.3466 0.3560 0.2990
O ×1 at 0.2894 0.8250 0.9357
O ×1 at 0.6662 0.6941 0.3931
O ×1 at 0.3853 0.6168 0.2234
O ×1 at 0.6149 0.9933 0.2356
O ×1 at 0.9462 0.2923 0.3099
O ×1 at 0.2436 0.8635 0.2461
O ×1 at 0.9858 0.0284 0.7158
O ×1 at 0.9548 0.2207 0.5897
O ×1 at 0.2991 0.6466 0.6320
O ×1 at 0.6926 0.3585 0.3876
O ×1 at 0.0184 0.7308 0.3953
O ×1 at 0.0001 0.9435 0.2843
O ×1 at 0.7606 0.1373 0.7741
O ×1 at 0.0420 0.7054 0.6957
O ×1 at 0.3728 0.0130 0.7779
O ×1 at 0.6398 0.4090 0.7860
O ×1 at 0.3609 0.3197 0.5960
O ×1 at 0.6842 0.1802 0.0801
O ×1 at 0.6768 0.6603 0.7024
O ×1 at 0.9083 0.5725 0.0789
O ×1 at 0.5105 0.3983 0.0833
Volume 146.2 Å³ per formula unit, formation energy -536 kcal/mol